# Average voltages against Na, lowest structures at 0 K (computed, machine-learned potential, ±0.12 V)

| composition without Na | step | Na per unit of it | voltage against Na metal (V) |
| --- | --- | --- | --- |
| RuO2 | RuO2 to NaRu2O4 | 0 to 0.5 | 2.05 |
| RuO2 | NaRu2O4 to NaRuO2 | 0.5 to 1 | 1.76 |
| RuO4 | Na2RuO4 to Na3RuO4 | 2 to 3 | 2.76 |
| SbO2 | SbO2 to NaSbO2 | 0 to 1 | 1.97 |
| SbO3 | NaSbO3 to Na3SbO3 | 1 to 3 | 1.50 |
| SnO2 | SnO2 to Na2SnO2 | 0 to 2 | 1.14 |
| SnO3 | Na2SnO3 to Na4SnO3 | 2 to 4 | 0.34 |

# Average voltages against Na, lowest structures at 0 K (±0.16 V)

composition without Na  step                       Na per unit of it  voltage against Na metal (V)
Ti2P3O12                NaTi2P3O12 to Na3Ti2P3O12  1 to 3             2.04
Ti3P3O13                Ti3P3O13 to NaTi3P3O13     0 to 1             3.13

composition without Na  step                     Na per unit of it  voltage against Na metal (V)  ± (V)
Ti4O9                   Na2Ti4O9 to Na13Ti24O54  2 to 2.17          1.89                          0.6
Ti6O13                  Na2Ti6O13 to Na3Ti6O13   2 to 3             0.81                          0.19
Ti8O13                  Ti8O13 to NaTi8O13       0 to 1             1.58                          0.19
VAsO5                   VAsO5 to NaVAsO5         0 to 1             3.82                          0.13
VCPO7                   Na2VCPO7 to Na3VCPO7     2 to 3             1.84                          0.15
VO2                     VO2 to NaV3O6            0 to 0.33          2.41                          0.14
VO2                     NaV3O6 to NaV2O4         0.33 to 0.5        2.09                          0.18
VO2                     NaV2O4 to NaVO2          0.5 to 1           1.76                          0.13